Crystal structure (computed, machine-learned potential, ±0.04 eV per atom)

KU2Cl2O9
Space group P1 (No. 1), 28 atoms in the conventional cell
Cell: a = 7.081 Å, b = 7.760 Å, c = 11.437 Å, α = 72.75 °, β = 71.98 °, γ = 76.25 °
K ×1 at 0.4906 0.9420 0.2071; neighbours 7 O at 2.73–3.38 Å, 1 Cl at 3.20 Å
K ×1 at 0.4993 0.0606 0.7942; neighbours 7 O at 2.72–3.41 Å, 1 Cl at 3.18 Å
U ×1 at 0.9770 0.3276 0.6984; neighbours 4 O at 1.78–2.62 Å, 3 Cl at 2.73–2.78 Å
U ×1 at 0.0239 0.6613 0.2917; neighbours 5 O at 1.78–2.58 Å, 3 Cl at 2.76–2.86 Å
U ×1 at 0.9939 0.1714 0.0737; neighbours 6 O at 1.79–2.62 Å, 1 Cl at 2.72 Å
U ×1 at 0.9948 0.8235 0.9219; neighbours 7 O at 1.79–2.75 Å, 1 Cl at 2.71 Å
Cl ×1 at 0.9720 0.9817 0.6798; neighbours 2 U at 2.71–2.76 Å, 1 K at 3.18 Å
Cl ×1 at 0.0128 0.0125 0.3167; neighbours 2 U at 2.72–2.80 Å, 1 K at 3.20 Å
Cl ×1 at 0.9304 0.6742 0.5507; neighbours 2 U at 2.73–2.86 Å
Cl ×1 at 0.0742 0.3144 0.4464; neighbours 2 U at 2.76–2.78 Å
O ×1 at 0.7109 0.3473 0.7347; neighbours 1 U at 1.78 Å, 1 K at 2.78 Å
O ×1 at 0.2871 0.6509 0.2649; neighbours 1 U at 1.78 Å, 1 K at 2.77 Å
O ×1 at 0.2407 0.3130 0.6719; neighbours 1 U at 1.78 Å, 1 K at 2.72 Å
O ×1 at 0.7590 0.6819 0.3184; neighbours 1 U at 1.78 Å, 1 K at 2.73 Å
O ×1 at 0.7247 0.2138 0.1264; neighbours 1 U at 1.79 Å, 1 K at 2.76 Å
O ×1 at 0.2629 0.7929 0.8634; neighbours 1 U at 1.79 Å, 1 K at 2.76 Å
O ×1 at 0.2656 0.1451 0.0248; neighbours 1 U at 1.81 Å, 2 K at 2.82–2.88 Å
O ×1 at 0.7239 0.8515 0.9744; neighbours 1 U at 1.80 Å, 2 K at 2.85 Å
O ×1 at 0.9571 0.5676 0.8240; neighbours 1 O at 1.32 Å, 2 U at 2.62–2.65 Å
O ×1 at 0.1233 0.5414 0.1068; neighbours 1 O at 1.32 Å, 2 U at 2.40–2.75 Å
O ×1 at 0.9863 0.1342 0.8888; neighbours 3 U at 2.24–2.32 Å, 1 K at 3.41 Å
O ×1 at 0.9982 0.8788 0.1016; neighbours 3 U at 2.19–2.35 Å, 1 K at 3.38 Å
O ×1 at 0.5864 0.3094 0.4214; neighbours 1 O at 1.21 Å
O ×1 at 0.4142 0.6838 0.5729; neighbours 1 O at 1.21 Å
O ×1 at 0.0122 0.4171 0.1831; neighbours 1 O at 1.32 Å, 2 U at 2.58–2.62 Å
O ×1 at 0.9738 0.5024 0.9411; neighbours 1 O at 1.32 Å, 2 U at 2.47–2.56 Å
O ×1 at 0.4060 0.8327 0.5006; neighbours 1 O at 1.21 Å, 1 K at 3.11 Å
O ×1 at 0.5985 0.1669 0.5002; neighbours 1 O at 1.21 Å, 1 K at 3.11 Å
Volume 281.7 Å³ per formula unit, formation energy −29.39 eV per formula unit